## E5Sn3 (P6_3/mcm), E = Sc, Y and La (calculated, from a machine-learned potential, ±0.05 eV/atom)

compound,a (Å),c (Å),volume per formula unit (Å³),E–Sn distance (Å),formation energy from the elements (eV/atom)
Sc5Sn3,8.364,6.036,182.8,2.88,-0.772
Y5Sn3,8.875,6.511,222.1,3.06,-0.908
La5Sn3,9.461,6.913,268.0,3.25,-0.814

## Z7Pd3 (P6_3mc), Z = La, Ce, Pr, Nd and Sm

La7Pd3: a 10.353 Å; c 6.506 Å; Z–Pd distance 2.97 Å; formation energy from the elements -0.478 eV/atom. Ce7Pd3: a 10.170 Å; c 6.329 Å; Z–Pd distance 2.92 Å; formation energy from the elements -0.479 eV/atom. Pr7Pd3: a 10.124 Å; c 6.336 Å; Z–Pd distance 2.92 Å; formation energy from the elements -0.504 eV/atom. Nd7Pd3: a 10.072 Å; c 6.311 Å; Z–Pd distance 2.91 Å; formation energy from the elements -0.509 eV/atom. Sm7Pd3: a 9.994 Å; c 6.263 Å; Z–Pd distance 2.91 Å; formation energy from the elements -0.532 eV/atom.

## E7Rh3 (P6_3mc), E = La, Ce, Pr, Nd, Sm, Tb, Dy, Ho and Er (±1.2 kcal/mol per atom)

| compound | a (Å) | c (Å) | volume per formula unit (Å³) | formation energy (kcal/mol) |
| --- | --- | --- | --- | --- |
| La7Rh3 | 10.185 | 6.467 | 290.5 | -106 |
| Ce7Rh3 | 9.909 | 6.235 | 265.1 | -117 |
| Pr7Rh3 | 9.978 | 6.286 | 271.0 | -118 |
| Nd7Rh3 | 9.935 | 6.257 | 267.4 | -119 |
| Sm7Rh3 | 9.861 | 6.176 | 260.1 | -124 |
| Tb7Rh3 | 9.742 | 6.131 | 252.0 | -132 |
| Dy7Rh3 | 9.683 | 6.088 | 247.2 | -136 |
| Ho7Rh3 | 9.639 | 6.079 | 244.6 | -139 |
| Er7Rh3 | 9.605 | 6.067 | 242.4 | -141 |